# Relaxed crystal structures (computed, ±0.03 eV per atom)

### Cr3V2Sb3O16
Space group Cm (No. 8), 48 atoms in the conventional cell
Cell: a = 10.304 Å, b = 6.008 Å, c = 8.830 Å, β = 91.07 °
V ×2 at 0.6509 0.0000 0.4745; neighbours 6 O at 1.74–2.18 Å
V ×2 at 0.3178 0.0000 0.0009; neighbours 6 O at 1.73–2.19 Å
Cr ×4 at 0.5838 0.7523 0.2094; neighbours 6 O at 1.97–2.04 Å
Cr ×2 at 0.1720 0.0000 0.7063; neighbours 6 O at 1.96–2.01 Å
Sb ×2 at 0.8331 0.0000 0.2079; neighbours 6 O at 1.95–2.03 Å
Sb ×4 at 0.4205 0.7519 0.7131; neighbours 6 O at 1.95–2.01 Å
O ×4 at 0.5823 0.7542 0.6010; neighbours 1 Sb at 1.95 Å, 1 V at 1.99 Å, 1 Cr at 2.00 Å
O ×2 at 0.5230 0.0000 0.3423; neighbours 1 V at 1.74 Å, 2 Cr at 2.00 Å
O ×2 at 0.6647 0.0000 0.0990; neighbours 1 Sb at 1.97 Å, 2 Cr at 1.97 Å
O ×2 at 0.0019 0.0000 0.3124; neighbours 1 Sb at 1.95 Å, 2 Cr at 1.97 Å
O ×2 at 0.0062 0.0000 0.8219; neighbours 2 Sb at 1.99 Å, 1 Cr at 2.01 Å
O ×4 at 0.7373 0.7873 0.3447; neighbours 1 V at 1.94 Å, 1 Cr at 1.98 Å, 1 Sb at 2.03 Å
O ×2 at 0.1746 0.0000 0.0996; neighbours 1 V at 1.73 Å, 2 Cr at 2.04 Å
O ×2 at 0.8337 0.0000 0.6024; neighbours 2 Sb at 2.00 Å, 1 V at 2.18 Å
O ×4 at 0.2651 0.7872 0.8377; neighbours 1 Cr at 1.96 Å, 1 Sb at 1.97 Å, 1 V at 1.99 Å
O ×2 at 0.3375 0.0000 0.5926; neighbours 1 Cr at 2.00 Å, 2 Sb at 2.01 Å
O ×4 at 0.4126 0.7555 0.0988; neighbours 1 V at 1.96 Å, 1 Sb at 2.00 Å, 1 Cr at 2.00 Å
O ×2 at 0.4817 0.0000 0.8466; neighbours 2 Sb at 1.99 Å, 1 V at 2.19 Å
Volume 273.3 Å³ per formula unit, formation energy -46.99 eV per formula unit

### Cr3V3Sb2O16
Space group P1 (No. 1), 24 atoms in the conventional cell
Cell: a = 5.786 Å, b = 5.796 Å, c = 9.154 Å, α = 90.18 °, β = 90.34 °, γ = 119.51 °
V ×1 at 0.8332 0.1651 0.7816; neighbours 6 O at 1.79–1.96 Å
V ×1 at 0.1662 0.3312 0.2723; neighbours 6 O at 1.78–2.07 Å
V ×1 at 0.6548 0.8381 0.2978; neighbours 6 O at 1.86–2.07 Å
Cr ×1 at 0.3454 0.1714 0.7917; neighbours 6 O at 1.96–2.00 Å
Cr ×1 at 0.8334 0.6579 0.7924; neighbours 6 O at 1.96–2.00 Å
Cr ×1 at 0.1686 0.8284 0.2939; neighbours 6 O at 1.95–2.00 Å
Sb ×1 at 0.6580 0.3373 0.5102; neighbours 6 O at 1.92–2.05 Å
Sb ×1 at 0.3339 0.6724 0.0076; neighbours 6 O at 1.92–2.04 Å
O ×1 at 0.3290 0.1655 0.4020; neighbours 1 Sb at 1.92 Å, 1 Cr at 1.96 Å, 1 V at 2.03 Å
O ×1 at 0.5224 0.4797 0.6631; neighbours 2 Cr at 1.96 Å, 1 Sb at 1.97 Å
O ×1 at 0.6844 0.3219 0.8978; neighbours 1 V at 1.86 Å, 2 Cr at 1.96 Å
O ×1 at 0.9945 0.0051 0.6952; neighbours 1 V at 1.79 Å, 2 Cr at 1.97 Å
O ×1 at 0.0015 0.0088 0.1932; neighbours 2 V at 1.78–2.00 Å, 1 Cr at 1.97 Å
O ×1 at 0.8208 0.6664 0.3966; neighbours 1 V at 1.91 Å, 1 Sb at 1.97 Å, 1 Cr at 1.99 Å
O ×1 at 0.5318 0.0397 0.6612; neighbours 1 V at 1.87 Å, 1 Cr at 2.00 Å, 1 Sb at 2.05 Å
O ×1 at 0.9590 0.4692 0.6598; neighbours 1 V at 1.91 Å, 1 Cr at 2.00 Å, 1 Sb at 2.04 Å
O ×1 at 0.1695 0.8413 0.9039; neighbours 1 Sb at 1.92 Å, 2 Cr at 1.96 Å
O ×1 at 0.8240 0.1718 0.3963; neighbours 2 V at 1.90–2.07 Å, 1 Sb at 1.96 Å
O ×1 at 0.0430 0.5227 0.1582; neighbours 1 V at 1.90 Å, 1 Cr at 1.98 Å, 1 Sb at 2.02 Å
O ×1 at 0.4883 0.9565 0.1670; neighbours 1 V at 1.86 Å, 1 Cr at 2.00 Å, 1 Sb at 2.04 Å
O ×1 at 0.3305 0.6491 0.3967; neighbours 2 V at 1.88–1.96 Å, 1 Cr at 1.95 Å
O ×1 at 0.1660 0.3424 0.8930; neighbours 1 V at 1.96 Å, 1 Sb at 1.96 Å, 1 Cr at 1.98 Å
O ×1 at 0.4767 0.5178 0.1564; neighbours 2 V at 1.91–2.07 Å, 1 Sb at 2.02 Å
O ×1 at 0.6648 0.8400 0.8963; neighbours 1 V at 1.95 Å, 1 Sb at 1.96 Å, 1 Cr at 2.00 Å
Volume 267.1 Å³ per formula unit, formation energy -49.61 eV per formula unit

### Zn2CrSbO6
Space group P2_1/m (No. 11), 20 atoms in the conventional cell
Cell: a = 5.137 Å, b = 7.547 Å, c = 5.210 Å, β = 90.01 °
Zn ×2 at 0.0117 0.2500 0.0545; neighbours 4 O at 2.03–2.08 Å
Zn ×2 at 0.5166 0.2500 0.5225; neighbours 4 O at 1.97–2.18 Å
Cr ×2 at 0.0000 0.5000 0.5000; neighbours 6 O at 1.98–2.01 Å
Sb ×2 at 0.5000 0.5000 0.0000; neighbours 6 O at 1.94–2.04 Å
O ×4 at 0.8198 0.5659 0.1773; neighbours 1 Sb at 1.95 Å, 1 Cr at 1.98 Å, 1 Zn at 2.03 Å
O ×4 at 0.6722 0.9343 0.6822; neighbours 1 Sb at 1.94 Å, 1 Cr at 2.00 Å, 1 Zn at 2.00 Å
O ×2 at 0.3716 0.7500 0.0741; neighbours 2 Sb at 2.04 Å, 2 Zn at 2.08–2.18 Å
O ×2 at 0.8874 0.2500 0.4255; neighbours 2 Zn at 1.97–2.04 Å, 2 Cr at 2.01 Å
Volume 101.0 Å³ per formula unit, formation energy -18.62 eV per formula unit

### ScCrO4
Space group Fddd (No. 70), 48 atoms in the conventional cell, origin choice 2
Cell: a = 6.053 Å, b = 9.504 Å, c = 9.619 Å
Sc ×8 at 0.6250 0.6250 0.6250; neighbours 8 O at 2.14–2.31 Å
Cr ×8 at 0.3750 0.3750 0.8750; neighbours 4 O at 1.69 Å
O ×32 at 0.1927 0.2755 0.7852; neighbours 1 Cr at 1.69 Å, 2 Sc at 2.14–2.31 Å
Volume 69.2 Å³ per formula unit, formation energy -15.84 eV per formula unit

### ScCrO4
Space group Cmcm (No. 63), 24 atoms in the conventional cell
Cell: a = 5.640 Å, b = 8.227 Å, c = 6.473 Å
Sc ×4 at 0.5000 0.5000 0.0000; neighbours 6 O at 2.10–2.14 Å
Cr ×4 at 0.0000 0.3627 0.2500; neighbours 4 O at 1.64–1.78 Å
O ×8 at 0.7361 0.5195 0.7500; neighbours 1 Cr at 1.78 Å, 2 Sc at 2.10 Å
O ×8 at 0.0000 0.2582 0.0337; neighbours 1 Cr at 1.64 Å, 1 Sc at 2.14 Å
Volume 75.1 Å³ per formula unit, formation energy -15.73 eV per formula unit

### Cr2Se6O15
Space group P2_1/c (No. 14), 92 atoms in the conventional cell
Cell: a = 10.863 Å, b = 11.318 Å, c = 15.158 Å, β = 130.19 °
Cr ×2 at 0.0000 0.0000 0.5000; neighbours 6 O at 1.97 Å
Cr ×2 at 0.5000 0.0000 0.5000; neighbours 6 O at 1.96–1.98 Å
Cr ×2 at 0.0000 0.5000 0.5000; neighbours 6 O at 1.96–1.99 Å
Cr ×2 at 0.5000 0.5000 0.5000; neighbours 6 O at 1.96–1.99 Å
Se ×4 at 0.6189 0.0350 0.2587; neighbours 3 O at 1.66–1.79 Å
Se ×4 at 0.3354 0.9534 0.2464; neighbours 3 O at 1.66–1.78 Å
Se ×4 at 0.1585 0.6076 0.3915; neighbours 3 O at 1.68–1.78 Å
Se ×4 at 0.2004 0.8692 0.4492; neighbours 3 O at 1.66–1.80 Å
Se ×4 at 0.8867 0.7476 0.5161; neighbours 3 O at 1.67–1.80 Å
Se ×4 at 0.6691 0.7460 0.5811; neighbours 3 O at 1.67–1.77 Å
O ×4 at 0.4660 0.9293 0.2151; neighbours 2 Se at 1.78 Å
O ×4 at 0.7653 0.9713 0.3857; neighbours 1 Se at 1.67 Å, 1 Cr at 1.98 Å
O ×4 at 0.6509 0.9860 0.1716; neighbours 1 Se at 1.66 Å, 1 Cr at 1.99 Å
O ×4 at 0.2064 0.0518 0.1459; neighbours 1 Se at 1.66 Å, 1 Cr at 1.97 Å
O ×4 at 0.4552 0.0475 0.3575; neighbours 1 Se at 1.68 Å, 1 Cr at 1.96 Å
O ×4 at 0.1176 0.7556 0.3408; neighbours 2 Se at 1.78–1.80 Å
O ×4 at 0.3598 0.6201 0.4875; neighbours 1 Se at 1.68 Å, 1 Cr at 1.96 Å
O ×4 at 0.1118 0.6191 0.4772; neighbours 1 Se at 1.68 Å, 1 Cr at 1.99 Å
O ×4 at 0.2690 0.9577 0.4007; neighbours 1 Se at 1.67 Å, 1 Cr at 1.98 Å
O ×4 at 0.0249 0.9320 0.3924; neighbours 1 Se at 1.66 Å, 1 Cr at 1.97 Å
O ×4 at 0.8490 0.7907 0.6112; neighbours 2 Se at 1.77–1.80 Å
O ×4 at 0.9854 0.6225 0.5846; neighbours 1 Se at 1.67 Å, 1 Cr at 1.96 Å
O ×4 at 0.0379 0.8426 0.5709; neighbours 1 Se at 1.67 Å, 1 Cr at 1.98 Å
O ×4 at 0.5378 0.8385 0.4740; neighbours 1 Se at 1.67 Å, 1 Cr at 1.97 Å
O ×4 at 0.6329 0.6233 0.5047; neighbours 1 Se at 1.68 Å, 1 Cr at 1.98 Å
Volume 355.9 Å³ per formula unit, formation energy -27.35 eV per formula unit

### Cr4Si4O13
Space group P-1 (No. 2), 42 atoms in the conventional cell
Cell: a = 6.858 Å, b = 7.643 Å, c = 9.724 Å, α = 67.91 °, β = 82.12 °, γ = 79.10 °
Cr ×2 at 0.5732 0.1972 0.9925; neighbours 6 O at 1.99–2.49 Å
Cr ×2 at 0.9238 0.8088 0.0109; neighbours 6 O at 1.91–2.13 Å
Cr ×2 at 0.0681 0.5550 0.6191; neighbours 5 O at 2.04–2.26 Å
Cr ×2 at 0.5661 0.5431 0.6284; neighbours 6 O at 1.94–2.09 Å
Si ×2 at 0.2635 0.5778 0.8334; neighbours 4 O at 1.62–1.65 Å
Si ×2 at 0.7228 0.8468 0.7192; neighbours 4 O at 1.58–1.62 Å
Si ×2 at 0.3720 0.1444 0.7087; neighbours 4 O at 1.58–1.65 Å
Si ×2 at 0.9326 0.1579 0.6989; neighbours 4 O at 1.58–1.64 Å
O ×2 at 0.0932 0.4455 0.8442; neighbours 1 Si at 1.65 Å, 2 Cr at 1.94–2.05 Å
O ×2 at 0.1952 0.7229 0.9234; neighbours 1 Si at 1.62 Å, 2 Cr at 2.04–2.16 Å
O ×2 at 0.4926 0.4603 0.8505; neighbours 1 Si at 1.65 Å, 2 Cr at 1.99–2.03 Å
O ×2 at 0.7455 0.7649 0.8963; neighbours 1 Si at 1.61 Å, 2 Cr at 1.91–2.32 Å
O ×2 at 0.3531 0.1014 0.8888; neighbours 1 Si at 1.65 Å, 3 Cr at 2.13–2.28 Å
O ×2 at 0.9026 0.0966 0.8795; neighbours 1 Si at 1.63 Å, 3 Cr at 2.08–2.49 Å
O ×2 at 0.4459 0.3440 0.6008; neighbours 1 Si at 1.62 Å, 2 Cr at 1.98–2.07 Å
O ×2 at 0.8432 0.3804 0.6078; neighbours 1 Si at 1.64 Å, 3 Cr at 2.09–2.26 Å
O ×2 at 0.2910 0.6766 0.6499; neighbours 1 Si at 1.65 Å, 2 Cr at 1.99–2.04 Å
O ×2 at 0.7562 0.6924 0.6430; neighbours 1 Si at 1.58 Å, 2 Cr at 1.94–2.22 Å
O ×2 at 0.1625 0.1579 0.6521; neighbours 2 Si at 1.58 Å
O ×2 at 0.4993 0.9570 0.6894; neighbours 2 Si at 1.59–1.61 Å
O ×2 at 0.8659 0.0089 0.6427; neighbours 2 Si at 1.59–1.62 Å
Volume 231.2 Å³ per formula unit, formation energy -55.53 eV per formula unit

### Cr2SiO4
Space group Fddd (No. 70), 56 atoms in the conventional cell, origin choice 2
Cell: a = 5.684 Å, b = 9.535 Å, c = 11.153 Å
Cr ×16 at 0.1250 0.2688 0.1250; neighbours 4 O at 2.00–2.09 Å
Si ×8 at 0.1250 0.6250 0.1250; neighbours 4 O at 1.63 Å
O ×32 at 0.7937 0.2308 0.2006; neighbours 1 Si at 1.63 Å, 2 Cr at 2.00–2.09 Å
Volume 75.6 Å³ per formula unit, formation energy -16.86 eV per formula unit